Crystal structures (calculated, from a machine-learned potential, ±0.03 eV/atom)

Co3OF5
Space group C2/m (No. 12), 36 atoms in the conventional cell
Cell: a = 9.067 Å, b = 6.645 Å, c = 7.145 Å, β = 111.45 °
Co ×2; neighbours 6 F at 2.00–2.03 Å
Co ×2; neighbours 6 F at 1.99–2.09 Å
Co ×4; neighbours 2 O at 1.78–1.99 Å, 4 F at 2.02–2.06 Å
Co ×4; neighbours 1 O at 1.93 Å, 5 F at 2.04 Å
O ×4; neighbours 3 Co at 1.78–1.99 Å
F ×4; neighbours 3 Co at 1.99–2.04 Å
F ×8; neighbours 3 Co at 2.02–2.04 Å
F ×4; neighbours 3 Co at 2.00–2.06 Å
F ×4; neighbours 3 Co at 2.04–2.09 Å
Volume 100.2 Å³ per formula unit, formation energy -2.049 eV/atom

Co3O2F4
Space group P1 (No. 1), 18 atoms in the conventional cell
Cell: a = 4.586 Å, b = 5.531 Å, c = 7.659 Å, α = 87.06 °, β = 88.71 °, γ = 88.69 °
Co ×1; neighbours 3 O at 1.76–2.01 Å, 3 F at 2.01–2.13 Å
Co ×1; neighbours 2 O at 1.76–1.93 Å, 4 F at 2.00–2.12 Å
Co ×1; neighbours 4 F at 2.01–2.04 Å, 2 O at 2.02–2.09 Å
Co ×1; neighbours 2 O at 1.77–1.97 Å, 4 F at 2.02–2.07 Å
Co ×1; neighbours 2 O at 1.76–1.92 Å, 4 F at 2.01–2.08 Å
Co ×1; neighbours 5 F at 1.97–2.08 Å, 1 O at 1.98 Å
O ×1; neighbours 3 Co at 1.76–1.98 Å
O ×1; neighbours 3 Co at 1.77–2.02 Å
O ×1; neighbours 3 Co at 1.76–2.09 Å
O ×1; neighbours 3 Co at 1.76–2.01 Å
F ×1; neighbours 3 Co at 2.01–2.07 Å
F ×1; neighbours 3 Co at 2.01 Å
F ×1; neighbours 3 Co at 1.97–2.12 Å
F ×1; neighbours 3 Co at 2.03–2.09 Å
F ×1; neighbours 3 Co at 1.97–2.03 Å
F ×1; neighbours 3 Co at 2.00–2.04 Å
F ×1; neighbours 3 Co at 2.03–2.13 Å
F ×1; neighbours 3 Co at 2.01–2.08 Å
Volume 97.0 Å³ per formula unit, formation energy -1.779 eV/atom

Co6O5F7
Space group C2 (No. 5), 36 atoms in the conventional cell
Cell: a = 9.060 Å, b = 6.148 Å, c = 7.425 Å, β = 114.74 °
Co ×2; neighbours 4 O at 1.89 Å, 2 F at 2.10 Å
Co ×2; neighbours 1 O at 1.76 Å, 5 F at 1.96–2.01 Å
Co ×4; neighbours 2 O at 1.83–1.86 Å, 4 F at 2.00–2.03 Å
Co ×4; neighbours 3 O at 1.90–1.94 Å, 3 F at 2.03–2.08 Å
O ×4; neighbours 3 Co at 1.86–1.90 Å
O ×2; neighbours 3 Co at 1.76–1.94 Å
O ×4; neighbours 3 Co at 1.83–1.93 Å
F ×2; neighbours 3 Co at 1.96–2.08 Å
F ×4; neighbours 3 Co at 1.99–2.10 Å
F ×4; neighbours 3 Co at 2.01–2.06 Å
F ×4; neighbours 3 Co at 2.01–2.03 Å
Volume 187.8 Å³ per formula unit, formation energy -1.655 eV/atom